# Reactions of RuO2 with oxides of the alkaline earth metals (computed, from a machine-learned potential, ±0.12 eV)

| element | reaction | reaction energy per formula unit formed (eV) | change in volume (%) |
| --- | --- | --- | --- |
| Ca | 2 CaO + RuO2 = Ca2RuO4 | 0.00 | 1.6 |
| Sr | 2 SrO + RuO2 = Sr2RuO4 | -0.88 | -4.6 |
| Ba | 2 BaO + RuO2 = Ba2RuO4 | -1.36 | -8.3 |

---

# Reactions of WO3 with oxides of the alkali metals (±3 kcal/mol)

| element | reaction | energy per formula unit of product (kcal/mol) |
| --- | --- | --- |
| Li | Li2O + WO3 → Li2WO4 | -41 |
| Na | Na2O + WO3 → Na2WO4 | -70 |
| K | K2O + WO3 → K2WO4 | -89 |
| Rb | Rb2O + WO3 → Rb2WO4 | -95 |
| Cs | Cs2O + WO3 → Cs2WO4 | -95 |

---

# Reactions of PbO with oxides of group 5 (±4 kcal/mol)

V: reaction V2O5 + 2 PbO ⟶ Pb2V2O7; energy per formula unit of product -34 kcal/mol; change in volume -3.2 %. Nb: reaction Nb2O5 + 2 PbO ⟶ Pb2Nb2O7; energy per formula unit of product -8 kcal/mol; change in volume -5.0 %. Ta: reaction Ta2O5 + 2 PbO ⟶ Pb2Ta2O7; energy per formula unit of product -16 kcal/mol; change in volume -4.7 %.

---

# Reactions of P2O5 with oxides of the lanthanides (±30 kJ/mol)

| element | reaction | reaction energy per formula unit formed (kJ/mol) |
| --- | --- | --- |
| La | La2O3 + 5 P2O5 = 2 LaP5O14 | -457 |
| Ce | Ce2O3 + 5 P2O5 = 2 CeP5O14 | -438 |
| Pr | Pr2O3 + 5 P2O5 = 2 PrP5O14 | -428 |
| Nd | Nd2O3 + 5 P2O5 = 2 NdP5O14 | -426 |
| Sm | Sm2O3 + 5 P2O5 = 2 SmP5O14 | -417 |
| Eu | Eu2O3 + 5 P2O5 = 2 EuP5O14 | -403 |
| Gd | Gd2O3 + 5 P2O5 = 2 GdP5O14 | -408 |
| Tb | Tb2O3 + 5 P2O5 = 2 TbP5O14 | -402 |
| Dy | Dy2O3 + 5 P2O5 = 2 DyP5O14 | -406 |
| Ho | Ho2O3 + 5 P2O5 = 2 HoP5O14 | -399 |
| Er | Er2O3 + 5 P2O5 = 2 ErP5O14 | -397 |
| Tm | Tm2O3 + 5 P2O5 = 2 TmP5O14 | -390 |
| Lu | Lu2O3 + 5 P2O5 = 2 LuP5O14 | -369 |